# Relaxed crystal structures (calculated, machine-learned potential, ±5 kJ/mol per atom)

### Ir2Al9
Space group P2_1/c (No. 14), 22 atoms in the conventional cell
Cell: a = 6.359 Å, b = 6.403 Å, c = 8.710 Å, β = 95.24 °
Al ×2 at 0.5000 0.5000 0.5000
Al ×4 at 0.2869 0.3964 0.9612
Al ×4 at 0.0985 0.4799 0.2298
Al ×4 at 0.1116 0.6932 0.5014
Al ×4 at 0.4029 0.7851 0.2732
Ir ×4 at 0.2365 0.3773 0.6690
Volume 176.6 Å³ per formula unit, formation energy -563 kJ/mol

### IrAl3
Space group Pm-3n (No. 223), 32 atoms in the conventional cell
Cell: a = 7.742 Å
Al ×24 at 0.3001 0.8372 0.0000
Ir ×2 at 0.0000 0.0000 0.0000
Ir ×6 at 0.5000 0.0000 0.2500
Volume 58.0 Å³ per formula unit, formation energy -218 kJ/mol